## Crystal structures of BaCN2 (calculated, ±7 meV/atom)

1) R-3m, 80.4 Å³ per formula unit, relative energy 0 meV/atom; a = 4.277 Å, c = 15.228 Å
   Ba (0.667, 0.333, 0.333): 6 N at 2.79 Å
   C (0.333, 0.667, 0.167): 2 N at 1.23 Å
   N (0.333, 0.667, 0.248): 1 C at 1.23 Å, 3 Ba at 2.79 Å
2) R-3c, 78.3 Å³ per formula unit, relative energy 47 meV/atom; a = 14.732 Å, c = 7.500 Å
   Ba (0.875, 0.333, 0.583): 6 N at 2.74–2.85 Å
   C (0.883, 0.333, 0.083): 2 N at 1.23 Å
   N (0.141, 0.428, 0.272): 1 C at 1.23 Å, 3 Ba at 2.74–2.85 Å


## Crystal structures of BaCO3 (±3 kJ/mol)

a) Pnma, 74.6 Å³ per formula unit, energy above the lowest 0.0 kJ/mol
   Ba: 9 O at 2.73–2.85 Å
   C: 3 O at 1.29 Å
   O: 1 C at 1.29 Å, 3 Ba at 2.74–2.82 Å
   O: 1 C at 1.29 Å, 3 Ba at 2.73–2.85 Å
b) P6_3mc, 74.0 Å³ per formula unit, energy above the lowest 9.0 kJ/mol
   Ba: 9 O at 2.73–2.83 Å
   C: 3 O at 1.29 Å
   O: 1 C at 1.29 Å, 3 Ba at 2.73–2.83 Å
c) R-3c, 83.8 Å³ per formula unit, energy above the lowest 39.1 kJ/mol
   Ba: 6 O at 2.68 Å
   C: 3 O at 1.29 Å
   O: 1 C at 1.29 Å, 2 Ba at 2.68 Å
d) R3m, 73.2 Å³ per formula unit, energy above the lowest 10.6 kJ/mol
   Ba: 9 O at 2.72–2.83 Å
   C: 3 O at 1.29 Å
   O: 1 C at 1.29 Å, 3 Ba at 2.72–2.83 Å


## Crystal structures of BaCa2I6 (±7 meV/atom)

1) P-31m, 399.0 Å³ per formula unit, energy above the lowest 0 meV/atom
   Ba: 6 I at 3.42 Å
   Ca: 6 I at 3.11 Å
   I: 2 Ca at 3.11 Å, 1 Ba at 3.42 Å

2) Pmn2_1, 380.6 Å³ per formula unit, energy above the lowest 6 meV/atom
   Ba: 8 I at 3.39–3.96 Å
   Ca: 6 I at 3.07–3.17 Å
   I: 2 Ca at 3.13–3.17 Å, 2 Ba at 3.57–3.96 Å
   I: 2 Ca at 3.10 Å, 1 Ba at 3.39 Å
   I: 2 Ca at 3.10 Å, 1 Ba at 3.41 Å
   I: 2 Ca at 3.07 Å, 1 Ba at 3.41 Å

3) P4_2/mnm, 410.1 Å³ per formula unit, energy above the lowest 25 meV/atom
   Ba: 6 I at 3.36–3.40 Å
   Ca: 6 I at 3.11–3.14 Å
   I: 2 Ca at 3.12–3.14 Å, 1 Ba at 3.40 Å
   I: 2 Ca at 3.11 Å, 1 Ba at 3.36 Å


## Crystal structures of BaCa2MgSi2O8 (±2 kcal/mol)

1) P-3m1, 171.0 Å³ per formula unit, energy above the lowest 5.6 kcal/mol; a = 5.407 Å, c = 6.753 Å
   Ba (0.000, 0.000, 0.500): 12 O at 2.73–3.12 Å
   Ca (0.333, 0.667, 0.154): 10 O at 2.24–2.71 Å
   Mg (0.000, 0.000, 0.000): 6 O at 2.03 Å
   Si (0.333, 0.667, 0.722): 4 O at 1.60–1.63 Å
   O (0.175, 0.825, 0.823): 1 Si at 1.63 Å, 1 Mg at 2.03 Å, 3 Ca at 2.68–2.71 Å, 1 Ba at 2.73 Å
   O (0.333, 0.667, 0.485): 1 Si at 1.60 Å, 1 Ca at 2.24 Å, 3 Ba at 3.12 Å

2) P-3, 171.2 Å³ per formula unit, energy above the lowest 0.0 kcal/mol; a = 5.402 Å, c = 6.774 Å
   Ba (0.000, 0.000, 0.500): 12 O at 2.77–3.12 Å
   Ca (0.333, 0.667, 0.843): 10 O at 2.26–3.03 Å
   Mg (0.000, 0.000, 0.000): 6 O at 2.06 Å
   Si (0.333, 0.667, 0.274): 4 O at 1.60–1.64 Å
   O (0.333, 0.667, 0.510): 1 Si at 1.60 Å, 1 Ca at 2.26 Å, 3 Ba at 3.12 Å
   O (0.646, 0.883, 0.175): 1 Si at 1.64 Å, 1 Mg at 2.06 Å, 3 Ca at 2.38–3.03 Å, 1 Ba at 2.77 Å